Crystal structure (calculated, ±0.03 eV/atom)

MoWTe2SeS
Space group P3m1 (No. 156), 12 atoms in the conventional cell
Cell: a = 3.353 Å, c = 34.982 Å
Te ×1 at 0.3333 0.6667 0.7094; neighbours 3 W at 2.69 Å
Te ×1 at 0.6667 0.3333 0.0449; neighbours 3 Mo at 2.69 Å
Te ×1 at 0.6667 0.3333 0.1514; neighbours 3 Mo at 2.69 Å
Te ×1 at 0.3333 0.6667 0.6025; neighbours 3 W at 2.69 Å
Mo ×1 at 0.3333 0.6667 0.0980; neighbours 6 Te at 2.69 Å, 6 Mo at 3.35 Å
Mo ×1 at 0.3333 0.6667 0.4629; neighbours 6 Se at 2.54 Å
W ×1 at 0.6667 0.3333 0.2860; neighbours 6 S at 2.45 Å
W ×1 at 0.6667 0.3333 0.6560; neighbours 6 Te at 2.69 Å, 6 W at 3.35 Å
Se ×1 at 0.6667 0.3333 0.4160; neighbours 3 Mo at 2.54 Å
Se ×1 at 0.6667 0.3333 0.5098; neighbours 3 Mo at 2.54 Å
S ×1 at 0.3333 0.6667 0.3290; neighbours 3 W at 2.45 Å
S ×1 at 0.3333 0.6667 0.2429; neighbours 3 W at 2.45 Å
Volume 170.3 Å³ per formula unit, formation energy -0.449 eV/atom

* * *

Crystal structures (±0.07 eV/atom)

Na2Si3O7
Space group C2/c (No. 15), 48 atoms in the conventional cell
Cell: a = 8.891 Å, b = 4.817 Å, c = 11.464 Å, β = 102.33 °
Na ×8; neighbours 9 O at 2.30–2.98 Å
Si ×4; neighbours 6 O at 1.76–1.82 Å
Si ×8; neighbours 4 O at 1.59–1.66 Å
O ×4; neighbours 2 Si at 1.66 Å, 2 Na at 2.36 Å
O ×8; neighbours 2 Si at 1.62–1.77 Å, 3 Na at 2.30–2.98 Å
O ×8; neighbours 2 Si at 1.59–1.76 Å, 2 Na at 2.57–2.97 Å
O ×8; neighbours 2 Si at 1.63–1.82 Å, 3 Na at 2.45–2.73 Å
Volume 119.9 Å³ per formula unit, formation energy -2.885 eV/atom

ScTeO3F
Space group Pnna (No. 52), 48 atoms in the conventional cell
Cell: a = 5.766 Å, b = 22.037 Å, c = 5.511 Å
Sc ×4; neighbours 4 F at 2.02–2.05 Å, 2 O at 2.06 Å
Sc ×4; neighbours 6 O at 2.02–2.18 Å
Te ×8; neighbours 3 O at 1.85–1.91 Å
O ×8; neighbours 1 Te at 1.88 Å, 1 Sc at 2.06 Å
O ×8; neighbours 1 Te at 1.85 Å, 1 Sc at 2.02 Å
O ×8; neighbours 1 Te at 1.91 Å, 2 Sc at 2.14–2.18 Å
F ×8; neighbours 2 Sc at 2.02–2.05 Å
Volume 87.5 Å³ per formula unit, formation energy -2.671 eV/atom

MgCr2Bi2O8
Space group C2 (No. 5), 26 atoms in the conventional cell
Cell: a = 9.179 Å, b = 7.279 Å, c = 6.927 Å, β = 127.91 °
Mg ×2; neighbours 6 O at 2.07–2.12 Å
Cr ×4; neighbours 4 O at 1.72–1.86 Å
Bi ×4; neighbours 6 O at 2.18–2.67 Å
O ×4; neighbours 1 Cr at 1.86 Å, 1 Mg at 2.10 Å, 2 Bi at 2.18–2.67 Å
O ×4; neighbours 1 Cr at 1.76 Å, 1 Mg at 2.07 Å, 1 Bi at 2.22 Å
O ×4; neighbours 1 Cr at 1.77 Å, 2 Bi at 2.25–2.36 Å
O ×4; neighbours 1 Cr at 1.72 Å, 1 Mg at 2.12 Å, 1 Bi at 2.51 Å
Volume 182.6 Å³ per formula unit, formation energy -1.747 eV/atom

BN
Space group P-6m2 (No. 187), 4 atoms in the conventional cell
Cell: a = 2.499 Å, c = 6.610 Å
B ×1; neighbours 3 N at 1.44 Å
B ×1; neighbours 3 N at 1.44 Å
N ×1; neighbours 3 B at 1.44 Å
N ×1; neighbours 3 B at 1.44 Å
Volume 17.9 Å³ per formula unit, formation energy -1.333 eV/atom

CuNiLa4O8
Space group C2/m (No. 12), 28 atoms in the conventional cell
Cell: a = 13.339 Å, b = 3.823 Å, c = 7.631 Å, β = 106.35 °
La ×4; neighbours 9 O at 2.40–2.69 Å
La ×4; neighbours 9 O at 2.30–2.89 Å
Cu ×2; neighbours 6 O at 1.88–2.39 Å
Ni ×2; neighbours 6 O at 1.91–2.22 Å
O ×2; neighbours 2 Cu at 1.91 Å, 4 La at 2.58–2.61 Å
O ×2; neighbours 2 Ni at 1.91 Å, 4 La at 2.56–2.61 Å
O ×4; neighbours 1 Ni at 2.22 Å, 5 La at 2.40–2.78 Å
O ×4; neighbours 5 La at 2.30–2.89 Å, 1 Cu at 2.39 Å
O ×4; neighbours 1 Cu at 1.88 Å, 1 Ni at 1.94 Å, 4 La at 2.53–2.66 Å
Volume 186.7 Å³ per formula unit, formation energy -2.951 eV/atom

PbXe3As2F18
Space group C2/m (No. 12), 96 atoms in the conventional cell
Cell: a = 12.228 Å, b = 12.185 Å, c = 10.847 Å, β = 99.17 °
As ×4; neighbours 6 F at 1.70–1.78 Å
As ×4; neighbours 6 F at 1.71–1.75 Å
Pb ×4; neighbours 9 F at 2.46–2.70 Å
Xe ×8; neighbours 2 F at 1.99–2.02 Å
Xe ×2; neighbours 2 F at 2.00 Å
Xe ×2; neighbours 2 F at 2.01 Å
F ×8; neighbours 1 Xe at 2.02 Å, 1 Pb at 2.54 Å
F ×8; neighbours 1 As at 1.71 Å
F ×4; neighbours 1 As at 1.70 Å
F ×4; neighbours 1 As at 1.78 Å, 1 Pb at 2.54 Å
F ×4; neighbours 1 As at 1.71 Å
F ×8; neighbours 1 As at 1.72 Å
F ×8; neighbours 1 As at 1.72 Å
F ×4; neighbours 1 Xe at 2.00 Å, 1 Pb at 2.53 Å
F ×8; neighbours 1 As at 1.75 Å, 1 Pb at 2.70 Å
F ×4; neighbours 1 As at 1.73 Å
F ×8; neighbours 1 Xe at 1.99 Å, 1 Pb at 2.46 Å
F ×4; neighbours 1 Xe at 2.01 Å, 1 Pb at 2.58 Å
Volume 398.9 Å³ per formula unit, formation energy -1.672 eV/atom

U3Cu3Sb4
Space group I-43d (No. 220), 40 atoms in the conventional cell
Cell: a = 9.569 Å
U ×12; neighbours 4 Cu at 2.93 Å, 8 Sb at 3.30–3.33 Å, 8 U at 4.48 Å
Cu ×12; neighbours 4 Sb at 2.67 Å, 4 U at 2.93 Å
Sb ×16; neighbours 3 Cu at 2.67 Å, 6 U at 3.30–3.33 Å
Volume 219.1 Å³ per formula unit, formation energy -0.492 eV/atom
Same arrangement of atoms: Nd3Cu3Sb4, Sm3Au3Sb4, La3Cu3Sb4, Pr3Pt3Sb4

ZnCoP2O7
Space group P2_1/c (No. 14), 44 atoms in the conventional cell
Cell: a = 6.963 Å, b = 8.308 Å, c = 8.992 Å, β = 113.50 °
Zn ×4; neighbours 5 O at 1.95–2.09 Å
Co ×4; neighbours 6 O at 2.05–2.15 Å
P ×4; neighbours 4 O at 1.49–1.60 Å
P ×4; neighbours 4 O at 1.52–1.58 Å
O ×4; neighbours 2 P at 1.58–1.60 Å
O ×4; neighbours 1 P at 1.49 Å, 1 Zn at 1.95 Å
O ×4; neighbours 1 P at 1.52 Å, 1 Zn at 2.09 Å, 1 Co at 2.15 Å
O ×4; neighbours 1 P at 1.52 Å, 2 Co at 2.05–2.12 Å
O ×4; neighbours 1 P at 1.52 Å, 1 Zn at 2.02 Å, 1 Co at 2.14 Å
O ×4; neighbours 1 P at 1.52 Å, 1 Zn at 2.07 Å, 1 Co at 2.08 Å
O ×4; neighbours 1 P at 1.52 Å, 1 Zn at 2.04 Å, 1 Co at 2.07 Å
Volume 119.2 Å³ per formula unit, formation energy -2.266 eV/atom